## Crystal structures (calculated, ±3 kJ/mol per atom)

### MgCu3V4O12
Space group Imm2 (No. 44), 40 atoms in the conventional cell
Cell: a = 7.237 Å, b = 7.241 Å, c = 7.338 Å
Mg ×2 at 0.0000 0.5000 0.9174; neighbours 6 O at 2.07–2.08 Å
V ×8 at 0.2375 0.2579 0.2234; neighbours 6 O at 1.71–2.16 Å
Cu ×2 at 0.0000 0.5000 0.5018; neighbours 4 O at 1.95–1.98 Å
Cu ×2 at 0.5000 0.5000 0.4383; neighbours 4 O at 2.24–2.39 Å
Cu ×2 at 0.5000 0.5000 0.9942; neighbours 4 O at 1.93–1.96 Å
O ×4 at 0.0000 0.1827 0.6921; neighbours 2 V at 1.96 Å, 2 Cu at 1.96–2.24 Å
O ×4 at 0.8148 0.5000 0.7002; neighbours 2 V at 1.96 Å, 1 Cu at 1.98 Å, 1 Mg at 2.08 Å
O ×8 at 0.3201 0.2049 0.5010; neighbours 2 V at 1.71–2.16 Å, 1 Mg at 2.07 Å
O ×4 at 0.3059 0.0000 0.8169; neighbours 2 V at 1.91 Å, 2 Cu at 1.95–2.39 Å
O ×4 at 0.0000 0.1874 0.3069; neighbours 2 V at 1.89 Å, 1 Cu at 1.93 Å
Volume 192.3 Å³ per formula unit, formation energy -3888 kJ/mol

---

### Na3BiF6
Space group Cm (No. 8), 20 atoms in the conventional cell
Cell: a = 6.498 Å, b = 11.174 Å, c = 3.979 Å, β = 107.32 °
Na ×4 at 0.3199 0.2133 0.6578; neighbours 6 F at 2.25–2.39 Å
Na ×2 at 0.5603 0.0000 0.2753; neighbours 8 F at 2.24–2.89 Å
Bi ×2 at 0.9829 0.0000 0.9901; neighbours 8 F at 2.26–2.44 Å
F ×4 at 0.6606 0.1195 0.8189; neighbours 4 Na at 2.32–2.49 Å, 1 Bi at 2.40 Å
F ×4 at 0.2737 0.8786 0.1370; neighbours 3 Na at 2.24–2.26 Å, 1 Bi at 2.26 Å
F ×4 at 0.4754 0.3832 0.5032; neighbours 3 Na at 2.32–2.89 Å, 2 Bi at 2.32–2.44 Å
Volume 137.9 Å³ per formula unit, formation energy -2602 kJ/mol

---

### La3Al15Ti5O37
Space group Cc (No. 9), 240 atoms in the conventional cell
Cell: a = 22.621 Å, b = 11.224 Å, c = 9.796 Å, β = 97.77 °
La ×4 at 0.9822 0.0991 0.8901; neighbours 11 O at 2.29–3.22 Å
La ×4 at 0.7734 0.1358 0.1764; neighbours 12 O at 2.43–3.14 Å
La ×4 at 0.8694 0.8556 0.0433; neighbours 12 O at 2.47–3.30 Å
Ti ×4 at 0.8145 0.8639 0.3596; neighbours 6 O at 1.70–2.21 Å
Ti ×4 at 0.5132 0.8643 0.0650; neighbours 6 O at 1.79–2.12 Å
Ti ×4 at 0.6826 0.0119 0.3802; neighbours 5 O at 1.72–2.69 Å
Ti ×4 at 0.6373 0.7361 0.3682; neighbours 6 O at 1.82–2.35 Å
Ti ×4 at 0.9130 0.8909 0.7162; neighbours 6 O at 1.82–2.19 Å
Al ×4 at 0.5290 0.9923 0.8257; neighbours 6 O at 1.81–2.00 Å
Al ×4 at 0.8150 0.4874 0.6034; neighbours 6 O at 1.76–2.05 Å
Al ×4 at 0.5189 0.2577 0.8365; neighbours 6 O at 1.79–2.12 Å
Al ×4 at 0.8166 0.6311 0.8587; neighbours 6 O at 1.82–2.05 Å
Al ×4 at 0.8845 0.6258 0.3781; neighbours 4 O at 1.74–1.94 Å
Al ×4 at 0.6118 0.1286 0.1127; neighbours 6 O at 1.83–1.99 Å
Al ×4 at 0.9142 0.6207 0.7147; neighbours 6 O at 1.80–2.04 Å
Al ×4 at 0.6282 0.8753 0.1174; neighbours 6 O at 1.81–2.00 Å
Al ×4 at 0.6945 0.6258 0.6530; neighbours 4 O at 1.73–1.75 Å
Al ×4 at 0.6133 0.6002 0.1179; neighbours 6 O at 1.75–2.29 Å
Al ×4 at 0.9487 0.6221 0.0475; neighbours 4 O at 1.71–1.83 Å
Al ×4 at 0.5228 0.6278 0.5951; neighbours 6 O at 1.80–2.15 Å
Al ×4 at 0.6971 0.5098 0.8978; neighbours 4 O at 1.71–1.77 Å
Al ×4 at 0.7405 0.7522 0.0763; neighbours 5 O at 1.73–2.18 Å
Al ×4 at 0.6146 0.7397 0.8561; neighbours 6 O at 1.78–2.06 Å
O ×4 at 0.7757 0.6328 0.1639; neighbours 2 Al at 1.73–1.76 Å
O ×4 at 0.7705 0.7761 0.4450; neighbours 1 Ti at 1.70 Å, 1 La at 2.47 Å
O ×4 at 0.6631 0.8768 0.4726; neighbours 2 Ti at 1.85–1.93 Å, 1 Al at 1.91 Å, 1 La at 2.98 Å
O ×4 at 0.5584 0.5039 0.0390; neighbours 2 Al at 1.75–1.80 Å, 1 La at 2.36 Å
O ×4 at 0.6724 0.1508 0.4781; neighbours 3 Al at 1.82–2.06 Å, 1 Ti at 1.86 Å
O ×4 at 0.6661 0.5000 0.2238; neighbours 3 Al at 1.73–1.85 Å
O ×4 at 0.6710 0.2437 0.7098; neighbours 3 Al at 1.82–2.29 Å, 1 Ti at 1.83 Å
O ×4 at 0.7816 0.1205 0.6674; neighbours 1 Al at 1.87 Å, 1 Ti at 1.94 Å, 2 La at 2.48–2.88 Å
O ×4 at 0.8826 0.7739 0.3222; neighbours 1 Al at 1.75 Å, 1 Ti at 1.92 Å, 2 La at 2.67–2.86 Å
O ×4 at 0.8680 0.9777 0.8199; neighbours 2 Ti at 1.82–2.21 Å, 4 La at 2.58–3.30 Å
O ×4 at 0.9742 0.1239 0.3903; neighbours 2 Al at 1.79–2.15 Å, 1 Ti at 2.05 Å, 2 La at 2.51–2.98 Å
O ×4 at 0.7779 0.7607 0.9176; neighbours 2 Al at 1.83–1.87 Å, 2 La at 2.50–2.62 Å
O ×4 at 0.6605 0.3723 0.4728; neighbours 3 Al at 1.77–1.91 Å
O ×4 at 0.9588 0.0143 0.6548; neighbours 1 Ti at 1.88 Å, 1 Al at 2.07 Å, 3 La at 2.48–3.00 Å
O ×4 at 0.8715 0.7421 0.7802; neighbours 2 Al at 1.84–1.99 Å, 1 Ti at 2.06 Å, 2 La at 2.69–2.88 Å
O ×4 at 0.5712 0.9880 0.0170; neighbours 3 Al at 1.97–1.99 Å, 1 Ti at 2.01 Å
O ×4 at 0.6753 0.3809 0.9759; neighbours 2 Al at 1.73 Å, 1 Ti at 1.82 Å
O ×4 at 0.5772 0.6499 0.2706; neighbours 1 Ti at 1.83 Å, 2 Al at 1.86–1.88 Å
O ×4 at 0.8673 0.5053 0.7777; neighbours 4 Al at 1.78–2.05 Å
O ×4 at 0.8710 0.3742 0.5213; neighbours 3 Al at 1.74–2.04 Å, 1 La at 2.59 Å
O ×4 at 0.9759 0.3822 0.3795; neighbours 4 Al at 1.83–1.99 Å
O ×4 at 0.5594 0.3566 0.2696; neighbours 2 Al at 1.78–1.80 Å, 1 La at 2.29 Å
O ×4 at 0.7717 0.6255 0.6842; neighbours 3 Al at 1.73–2.05 Å, 1 La at 2.68 Å
O ×4 at 0.9708 0.3828 0.8984; neighbours 1 Ti at 1.79 Å, 2 Al at 1.94–2.00 Å, 1 La at 3.20 Å
O ×4 at 0.8585 0.0914 0.0577; neighbours 2 Ti at 1.86–2.12 Å, 2 La at 2.43–2.66 Å
O ×4 at 0.5702 0.1239 0.7551; neighbours 3 Al at 1.92–2.12 Å, 2 Ti at 2.12–2.35 Å
O ×4 at 0.5800 0.8821 0.7749; neighbours 3 Al at 1.81–1.90 Å, 1 Ti at 2.69 Å
O ×4 at 0.7591 0.0060 0.3975; neighbours 2 Ti at 1.72–2.09 Å, 3 La at 2.67–3.14 Å
O ×4 at 0.9686 0.7440 0.6589; neighbours 2 Ti at 1.90–2.19 Å, 2 Al at 1.95–1.98 Å, 1 La at 3.22 Å
O ×4 at 0.5707 0.2460 0.0010; neighbours 3 Al at 1.86–2.07 Å, 1 Ti at 2.13 Å
O ×4 at 0.6644 0.2431 0.2131; neighbours 3 Al at 1.75–1.93 Å, 1 La at 2.81 Å
O ×4 at 0.5729 0.2451 0.5229; neighbours 1 Ti at 1.91 Å, 3 Al at 1.98–2.12 Å, 1 La at 2.87 Å
O ×4 at 0.9666 0.7588 0.1187; neighbours 2 Al at 1.71–1.83 Å, 2 La at 2.47–3.08 Å
O ×4 at 0.8717 0.6040 0.5471; neighbours 3 Al at 1.74–1.96 Å
O ×4 at 0.7734 0.5152 0.9297; neighbours 3 Al at 1.71–1.83 Å
O ×4 at 0.9750 0.4969 0.1570; neighbours 3 Al at 1.82–2.04 Å, 1 Ti at 2.00 Å
O ×4 at 0.6680 0.9944 0.6894; neighbours 2 Al at 1.81–1.96 Å, 1 Ti at 1.85 Å, 1 La at 2.82 Å
Volume 616.1 Å³ per formula unit, formation energy -19468 kJ/mol

---

### Pr2Te5
Space group Cmcm (No. 63), 28 atoms in the conventional cell
Cell: a = 4.387 Å, b = 43.831 Å, c = 4.388 Å
Pr ×4 at 0.0000 0.9019 0.7500; neighbours 9 Te at 3.24–3.33 Å, 4 Pr at 4.39 Å
Pr ×4 at 0.0000 0.6926 0.7500; neighbours 9 Te at 3.21–3.34 Å, 4 Pr at 4.39 Å
Te ×4 at 0.5000 0.5410 0.7500; neighbours 4 Te at 3.10 Å, 2 Pr at 3.33 Å
Te ×4 at 0.5000 0.9588 0.7500; neighbours 4 Te at 3.10 Å, 2 Pr at 3.32 Å
Te ×4 at 0.5000 0.7500 0.7500; neighbours 4 Te at 3.10 Å, 4 Pr at 3.34 Å
Te ×4 at 0.0000 0.8267 0.7500; neighbours 5 Pr at 3.22–3.30 Å
Te ×4 at 0.0000 0.6193 0.7500; neighbours 5 Pr at 3.21–3.24 Å
Volume 210.9 Å³ per formula unit, formation energy -890 kJ/mol

---

### RbMn4As3O12
Space group Pnnm (No. 58), 80 atoms in the conventional cell
Cell: a = 10.081 Å, b = 17.325 Å, c = 6.526 Å
Rb ×4 at 0.1919 0.4646 0.5000; neighbours 8 O at 2.89–3.32 Å
Mn ×8 at 0.7496 0.7988 0.7536; neighbours 6 O at 2.11–2.46 Å
Mn ×4 at 0.5224 0.1451 0.5000; neighbours 6 O at 2.02–2.42 Å
Mn ×4 at 0.9583 0.0918 0.5000; neighbours 5 O at 2.05–2.22 Å
As ×4 at 0.2933 0.0373 0.5000; neighbours 4 O at 1.65–1.70 Å
As ×4 at 0.0428 0.2767 0.5000; neighbours 4 O at 1.67–1.71 Å
As ×4 at 0.4524 0.3350 0.5000; neighbours 4 O at 1.66–1.73 Å
O ×4 at 0.1287 0.0215 0.5000; neighbours 1 As at 1.68 Å, 2 Mn at 2.10–2.15 Å
O ×8 at 0.8941 0.6850 0.7143; neighbours 1 As at 1.67 Å, 2 Mn at 2.16–2.46 Å, 1 Rb at 3.07 Å
O ×8 at 0.6567 0.9081 0.7017; neighbours 1 As at 1.70 Å, 2 Mn at 2.14–2.42 Å, 1 Rb at 2.96 Å
O ×8 at 0.5993 0.6189 0.7079; neighbours 1 As at 1.66 Å, 1 Mn at 2.05 Å, 1 Rb at 2.89 Å
O ×4 at 0.6368 0.0491 0.5000; neighbours 1 As at 1.65 Å, 1 Mn at 2.02 Å, 2 Rb at 3.32 Å
O ×4 at 0.3824 0.2438 0.5000; neighbours 1 As at 1.73 Å, 3 Mn at 2.22–2.25 Å
O ×4 at 0.1091 0.1856 0.5000; neighbours 1 As at 1.71 Å, 3 Mn at 2.20–2.22 Å
O ×4 at 0.1194 0.1770 0.0000; neighbours 1 As at 1.70 Å, 2 Mn at 2.12 Å
O ×4 at 0.6234 0.7706 0.0000; neighbours 1 As at 1.68 Å, 2 Mn at 2.11 Å
Volume 284.9 Å³ per formula unit, formation energy -3703 kJ/mol

---

### AgInTe2
Space group R-3m (No. 166), 12 atoms in the conventional cell
Cell: a = 4.194 Å, c = 20.594 Å
In ×3 at 0.3333 0.6667 0.1667; neighbours 6 Te at 2.98 Å
Ag ×3 at 0.0000 0.0000 0.0000; neighbours 6 Te at 2.95 Å
Te ×6 at 0.0000 0.0000 0.2513; neighbours 3 Ag at 2.95 Å, 3 In at 2.98 Å
Volume 104.6 Å³ per formula unit, formation energy -100 kJ/mol